Relaxed crystal structures (calculated, from a machine-learned potential, ±0.03 eV/atom)

LiCo2P2O8
Space group Pca2_1 (No. 29), 52 atoms in the conventional cell
Cell: a = 10.186 Å, b = 4.989 Å, c = 13.368 Å
Li ×4 at 0.0288 0.5591 0.7517; neighbours 4 O at 1.96–2.01 Å
Co ×4 at 0.0301 0.4375 0.5038; neighbours 4 O at 1.94–2.00 Å
Co ×4 at 0.2180 0.0666 0.7526; neighbours 4 O at 1.81–1.88 Å
P ×4 at 0.0283 0.9409 0.3762; neighbours 4 O at 1.50–1.57 Å
P ×4 at 0.2197 0.5675 0.1265; neighbours 4 O at 1.50–1.57 Å
O ×4 at 0.9937 0.3625 0.8761; neighbours 1 P at 1.53 Å, 1 Li at 1.96 Å, 1 Co at 1.99 Å
O ×4 at 0.0146 0.9326 0.9730; neighbours 1 P at 1.50 Å, 1 Co at 1.95 Å
O ×4 at 0.0485 0.9432 0.7844; neighbours 1 P at 1.57 Å, 1 Co at 1.88 Å, 1 Li at 1.98 Å
O ×4 at 0.0733 0.4988 0.1289; neighbours 1 P at 1.53 Å, 1 Li at 1.97 Å, 1 Co at 2.00 Å
O ×4 at 0.1736 0.0121 0.3576; neighbours 1 P at 1.54 Å, 1 Co at 1.81 Å
O ×4 at 0.2108 0.4305 0.7179; neighbours 1 P at 1.57 Å, 1 Co at 1.88 Å, 1 Li at 2.01 Å
O ×4 at 0.2160 0.4861 0.5300; neighbours 1 P at 1.50 Å, 1 Co at 1.94 Å
O ×4 at 0.2384 0.8721 0.1431; neighbours 1 P at 1.55 Å, 1 Co at 1.81 Å
Volume 169.8 Å³ per formula unit, formation energy −2.091 eV/atom

---

Li2CoP2O7
Space group P1 (No. 1), 24 atoms in the conventional cell
Cell: a = 5.267 Å, b = 7.601 Å, c = 7.753 Å, α = 89.96 °, β = 89.32 °, γ = 70.15 °
Li ×1 at 0.6334 0.7650 0.8048; neighbours 4 O at 1.89–1.98 Å
Li ×1 at 0.5648 0.1701 0.7105; neighbours 3 O at 1.87–1.97 Å
Li ×1 at 0.3625 0.7408 0.3014; neighbours 4 O at 1.91–2.00 Å
Li ×1 at 0.4446 0.3397 0.2344; neighbours 3 O at 1.87–1.97 Å
Co ×1 at 0.9773 0.5290 0.4966; neighbours 4 O at 1.96–1.99 Å
Co ×1 at 0.0119 0.9733 0.9935; neighbours 4 O at 1.97–1.99 Å
P ×1 at 0.9561 0.3594 0.8587; neighbours 4 O at 1.48–1.61 Å
P ×1 at 0.0937 0.8574 0.6356; neighbours 4 O at 1.50–1.59 Å
P ×1 at 0.0423 0.1410 0.3655; neighbours 4 O at 1.49–1.61 Å
P ×1 at 0.9123 0.6369 0.1358; neighbours 4 O at 1.51–1.59 Å
O ×1 at 0.8636 0.4656 0.0408; neighbours 2 P at 1.59–1.61 Å
O ×1 at 0.1542 0.0239 0.5381; neighbours 2 P at 1.59 Å
O ×1 at 0.2552 0.2836 0.8440; neighbours 1 P at 1.48 Å, 1 Li at 1.87 Å
O ×1 at 0.7944 0.9085 0.6651; neighbours 1 P at 1.50 Å, 2 Li at 1.92–1.97 Å
O ×1 at 0.7419 0.2191 0.3723; neighbours 1 P at 1.49 Å, 1 Li at 1.87 Å
O ×1 at 0.2096 0.5911 0.1658; neighbours 1 P at 1.51 Å, 2 Li at 1.92–1.97 Å
O ×1 at 0.8234 0.2100 0.8721; neighbours 1 P at 1.52 Å, 1 Li at 1.96 Å, 1 Co at 1.98 Å
O ×1 at 0.2519 0.8396 0.8021; neighbours 1 P at 1.53 Å, 1 Li at 1.89 Å, 1 Co at 1.98 Å
O ×1 at 0.8197 0.5065 0.7227; neighbours 1 P at 1.53 Å, 1 Co at 1.96 Å, 1 Li at 1.98 Å
O ×1 at 0.2116 0.6853 0.5213; neighbours 1 P at 1.52 Å, 1 Li at 1.98 Å, 1 Co at 1.99 Å
O ×1 at 0.1749 0.2903 0.3754; neighbours 1 P at 1.52 Å, 1 Li at 1.92 Å, 1 Co at 1.99 Å
O ×1 at 0.7469 0.6560 0.3023; neighbours 1 P at 1.53 Å, 1 Li at 1.91 Å, 1 Co at 1.98 Å
O ×1 at 0.1616 0.0006 0.2194; neighbours 1 P at 1.53 Å, 1 Co at 1.97 Å, 1 Li at 2.00 Å
O ×1 at 0.7920 0.8074 0.0215; neighbours 1 P at 1.52 Å, 1 Li at 1.96 Å, 1 Co at 1.99 Å
Volume 145.9 Å³ per formula unit, formation energy −2.382 eV/atom